## Relaxed crystal structure (calculated, ±0.03 eV/atom)

### Na9Zn11NbS18O72
Space group P1 (No. 1), 111 atoms in the conventional cell
Cell: a = 8.618 Å, b = 8.621 Å, c = 21.748 Å, α = 90.18 °, β = 90.09 °, γ = 119.96 °
Na: neighbours 6 to 8 O at 2.28–2.85 Å
Nb: neighbours 6 O at 1.95–1.97 Å
Zn: neighbours 6 O at 1.97–2.27 Å
S: neighbours 4 O at 1.43–1.57 Å
O: neighbours 1 S at 1.43–1.57 Å, 0 to 1 Zn at 1.97–2.27 Å, 0 to 2 Na at 2.28–2.85 Å, 0 to 1 Nb at 1.95–1.97 Å
Volume 1400.0 Å³ per formula unit, formation energy -1.822 eV/atom

* * *

## Relaxed crystal structure (±0.05 eV per atom)

### Zr4CoP
Space group P4/mcc (No. 124), 12 atoms in the conventional cell
Cell: a = 6.379 Å, c = 5.408 Å
Zr ×8 at 0.6603 0.1661 0.5000; neighbours 2 Co at 2.72 Å, 2 P at 2.77 Å, 11 Zr at 2.95–3.44 Å
Co ×2 at 0.5000 0.5000 0.2500; neighbours 2 Co at 2.70 Å, 8 Zr at 2.72 Å
P ×2 at 0.0000 0.0000 0.2500; neighbours 8 Zr at 2.77 Å
Volume 110.0 Å³ per formula unit, formation energy -4.01 eV per formula unit
Same arrangement of atoms: Hf4FeP, Hf4CuP, Hf4CoP, Zr4NiP